CoMn3O8 polymorphs (calculated, from a machine-learned potential, ±8 kJ/mol)

1) R-3m, 123.5 Å³ per formula unit, energy above the lowest 20.7 kJ/mol
   Mn: 6 O at 1.90 Å
   Co: 6 O at 1.88 Å
   O: 1 Co at 1.88 Å, 2 Mn at 1.90 Å
   O: 3 Mn at 1.90 Å

2) P6_3mc, 116.7 Å³ per formula unit, energy above the lowest 0.0 kJ/mol
   Mn: 6 O at 1.88–1.90 Å, 2 Mn at 2.80 Å
   Co: 6 O at 1.87 Å
   O: 1 Co at 1.88 Å, 2 Mn at 1.88 Å
   O: 1 Co at 1.87 Å, 2 Mn at 1.90 Å
   O: 3 Mn at 1.89 Å
   O: 3 Mn at 1.89 Å

3) P4_332, 126.5 Å³ per formula unit, energy above the lowest 44.7 kJ/mol
   Mn: 6 O at 1.90 Å
   Co: 6 O at 1.88 Å
   O: 1 Co at 1.88 Å, 2 Mn at 1.90 Å
   O: 3 Mn at 1.90 Å


Relaxed crystal structures (±1.2 kcal/mol per atom)

Li9Co5Mn2O16
Space group P1 (No. 1), 32 atoms in the conventional cell
Cell: a = 4.862 Å, b = 6.333 Å, c = 8.512 Å, α = 97.50 °, β = 95.25 °, γ = 96.92 °
Li ×1 at 0.7459 0.5582 0.9233; neighbours 6 O at 1.99–2.19 Å
Li ×1 at 0.2436 0.9372 0.5561; neighbours 6 O at 1.98–2.15 Å
Li ×1 at 0.7584 0.3239 0.2009; neighbours 6 O at 1.90–2.21 Å
Li ×1 at 0.2596 0.4443 0.0691; neighbours 6 O at 2.02–2.18 Å
Li ×1 at 0.7314 0.7900 0.6725; neighbours 6 O at 1.96–2.28 Å
Li ×1 at 0.2692 0.2007 0.3361; neighbours 6 O at 1.95–2.27 Å
Li ×1 at 0.2517 0.6677 0.7913; neighbours 6 O at 1.92–2.28 Å
Li ×1 at 0.7465 0.0777 0.4475; neighbours 6 O at 1.95–2.20 Å
Li ×1 at 0.4997 0.3799 0.6179; neighbours 6 O at 1.96–2.10 Å
Mn ×1 at 0.0009 0.9972 0.0025; neighbours 6 O at 1.88–1.92 Å
Mn ×1 at 0.5002 0.1297 0.8683; neighbours 6 O at 1.82–1.99 Å
Co ×1 at 0.9994 0.7504 0.2519; neighbours 6 O at 1.89–1.94 Å
Co ×1 at 0.9989 0.4982 0.5014; neighbours 6 O at 1.91–1.95 Å
Co ×1 at 0.5000 0.8749 0.1265; neighbours 6 O at 1.89–1.94 Å
Co ×1 at 0.0003 0.2509 0.7486; neighbours 6 O at 1.87–1.99 Å
Co ×1 at 0.4993 0.6247 0.3764; neighbours 6 O at 1.89–1.95 Å
O ×1 at 0.1317 0.7392 0.0431; neighbours 1 Mn at 1.88 Å, 2 Co at 1.92–1.94 Å, 3 Li at 2.07–2.28 Å
O ×1 at 0.6366 0.0975 0.6759; neighbours 1 Mn at 1.82 Å, 1 Co at 1.92 Å, 4 Li at 2.05–2.15 Å
O ×1 at 0.1311 0.4907 0.2920; neighbours 3 Co at 1.90–1.95 Å, 3 Li at 2.02–2.10 Å
O ×1 at 0.6327 0.6173 0.1670; neighbours 3 Co at 1.89–1.95 Å, 3 Li at 2.05–2.19 Å
O ×1 at 0.1370 0.9831 0.7966; neighbours 2 Mn at 1.90–1.92 Å, 1 Co at 1.97 Å, 3 Li at 2.13–2.28 Å
O ×1 at 0.6353 0.3635 0.4072; neighbours 2 Co at 1.89–1.92 Å, 4 Li at 1.90–2.01 Å
O ×1 at 0.6365 0.8607 0.9187; neighbours 2 Mn at 1.91–1.98 Å, 1 Co at 1.94 Å, 3 Li at 2.05–2.21 Å
O ×1 at 0.1088 0.2296 0.5427; neighbours 2 Co at 1.87–1.91 Å, 4 Li at 1.95–2.05 Å
O ×1 at 0.3666 0.3832 0.8460; neighbours 1 Mn at 1.83 Å, 1 Co at 1.94 Å, 4 Li at 2.02–2.10 Å
O ×1 at 0.8663 0.7618 0.4542; neighbours 3 Co at 1.89–1.94 Å, 3 Li at 2.02–2.16 Å
O ×1 at 0.3628 0.1372 0.0819; neighbours 2 Mn at 1.89–1.99 Å, 1 Co at 1.93 Å, 3 Li at 2.08–2.25 Å
O ×1 at 0.8649 0.2603 0.9622; neighbours 2 Mn at 1.92 Å, 1 Co at 1.99 Å, 3 Li at 2.10–2.18 Å
O ×1 at 0.3607 0.6517 0.5772; neighbours 2 Co at 1.89–1.92 Å, 4 Li at 1.94–1.98 Å
O ×1 at 0.8675 0.0137 0.2045; neighbours 1 Mn at 1.89 Å, 2 Co at 1.91–1.93 Å, 3 Li at 2.10–2.27 Å
O ×1 at 0.8894 0.5152 0.7120; neighbours 2 Co at 1.87–1.91 Å, 4 Li at 1.92–2.04 Å
O ×1 at 0.3670 0.8897 0.3286; neighbours 3 Co at 1.89–1.95 Å, 3 Li at 2.08–2.16 Å
Volume 256.5 Å³ per formula unit, formation energy -1395 kcal/mol

---

DySe
Space group P6_3mc (No. 186), 4 atoms in the conventional cell
Cell: a = 4.245 Å, c = 8.142 Å
Dy ×2 at 0.3333 0.6667 0.0179; neighbours 4 Se at 2.76–2.78 Å
Se ×2 at 0.3333 0.6667 0.3570; neighbours 4 Dy at 2.76–2.78 Å
Volume 63.5 Å³ per formula unit, formation energy -68 kcal/mol
Same arrangement of atoms: NbN

---

DyNiGa3
Space group I4mm (No. 107), 10 atoms in the conventional cell
Cell: a = 4.096 Å, c = 10.224 Å
Dy ×2 at 0.5000 0.5000 0.4907; neighbours 12 Ga at 3.03–3.29 Å, 5 Ni at 3.21–3.72 Å, 4 Dy at 4.10 Å
Ga ×2 at 0.0000 0.0000 0.4046; neighbours 1 Ni at 2.27 Å, 4 Ga at 2.66 Å, 4 Dy at 3.03 Å
Ga ×4 at 0.0000 0.5000 0.2391; neighbours 2 Ni at 2.35 Å, 6 Ga at 2.66–2.90 Å, 4 Dy at 3.26–3.29 Å
Ni ×2 at 0.5000 0.5000 0.1266; neighbours 5 Ga at 2.27–2.35 Å, 5 Dy at 3.21–3.72 Å
Volume 85.8 Å³ per formula unit, formation energy -76 kcal/mol
Same arrangement of atoms: PrCuAl3, NdAuGa3, BaPtIn3, NdAgGa3


Relaxed crystal structures (±0.05 eV/atom)

Li3CoMnO5
Space group Cm (No. 8), 40 atoms in the conventional cell
Cell: a = 9.644 Å, b = 2.831 Å, c = 13.072 Å, β = 103.70 °
Li ×2 at 0.2047 0.5000 0.8935; neighbours 6 O at 2.00–2.14 Å
Li ×2 at 0.0946 0.0000 0.6872; neighbours 6 O at 1.94–2.33 Å
Li ×2 at 0.9789 0.5000 0.5122; neighbours 5 O at 2.03–2.15 Å
Li ×2 at 0.8913 0.0000 0.3166; neighbours 5 O at 1.97–2.10 Å
Li ×2 at 0.8137 0.5000 0.1046; neighbours 6 O at 1.93–2.31 Å
Li ×2 at 0.2957 0.5000 0.6041; neighbours 6 O at 2.06–2.12 Å
Mn ×2 at 0.0084 0.0000 0.9951; neighbours 6 O at 1.84–1.97 Å
Mn ×2 at 0.9021 0.5000 0.7917; neighbours 6 O at 1.75–2.07 Å
Co ×2 at 0.1883 0.0000 0.4292; neighbours 5 O at 1.76–2.07 Å
Co ×2 at 0.6097 0.0000 0.2119; neighbours 6 O at 1.86–2.45 Å
O ×2 at 0.0386 0.0000 0.8511; neighbours 3 Mn at 1.96 Å, 3 Li at 2.11–2.33 Å
O ×2 at 0.9468 0.5000 0.6692; neighbours 1 Mn at 1.75 Å, 5 Li at 1.98–2.15 Å
O ×2 at 0.8325 0.0000 0.4506; neighbours 2 Co at 1.96 Å, 4 Li at 1.97–2.12 Å
O ×2 at 0.7487 0.5000 0.2336; neighbours 2 Co at 1.92 Å, 3 Li at 1.93–2.09 Å
O ×2 at 0.6409 0.0000 0.0313; neighbours 2 Mn at 1.89 Å, 3 Li at 2.04–2.22 Å, 1 Co at 2.45 Å
O ×2 at 0.3731 0.0000 0.9438; neighbours 3 Mn at 1.93–2.07 Å, 3 Li at 2.14–2.31 Å
O ×2 at 0.2696 0.5000 0.7594; neighbours 2 Mn at 1.89 Å, 4 Li at 2.00–2.23 Å
O ×2 at 0.1370 0.0000 0.5497; neighbours 1 Co at 1.76 Å, 5 Li at 1.94–2.08 Å
O ×2 at 0.0565 0.5000 0.3393; neighbours 3 Co at 1.86–2.07 Å, 2 Li at 2.10 Å
O ×2 at 0.9695 0.0000 0.1260; neighbours 1 Mn at 1.84 Å, 2 Li at 2.03 Å, 2 Co at 2.09 Å
Volume 86.7 Å³ per formula unit, formation energy -1.895 eV/atom

HoRu2
Space group P6_3/mmc (No. 194), 12 atoms in the conventional cell
Cell: a = 5.228 Å, c = 8.768 Å
Ho ×4 at 0.3333 0.6667 0.4334; neighbours 12 Ru at 3.07–3.14 Å, 4 Ho at 3.22–3.24 Å
Ru ×2 at 0.0000 0.0000 0.5000; neighbours 6 Ru at 2.68 Å, 6 Ho at 3.07 Å
Ru ×6 at 0.8292 0.1708 0.2500; neighbours 6 Ru at 2.55–2.68 Å, 6 Ho at 3.07–3.14 Å
Volume 51.9 Å³ per formula unit, formation energy -0.297 eV/atom
Same arrangement of atoms: DyOs2, LuMn2, ErTc2, ScRe2


Li6CoMn5O12 polymorphs (±7 meV/atom)

a) P-1, 214.6 Å³ per formula unit, energy above the lowest 0 meV/atom; a = 4.936 Å, b = 4.947 Å, c = 19.620 Å, α = 86.5 °, β = 87.4 °, γ = 63.9 °
   Li: 5 to 6 O at 1.99–2.29 Å
   Mn: 6 O at 1.91–2.29 Å, 0 to 2 Mn at 2.79 Å
   Co: 6 O at 1.92–1.97 Å
   O: 2 to 3 Mn at 1.91–2.29 Å, 2 to 3 Li at 1.99–2.29 Å, 0 to 1 Co at 1.92–1.97 Å
b) P-1, 230.3 Å³ per formula unit, energy above the lowest 2 meV/atom; a = 5.043 Å, b = 5.045 Å, c = 10.264 Å, α = 86.7 °, β = 80.2 °, γ = 63.5 °
   Li: 4 O at 1.84–2.07 Å
   Mn: 6 O at 1.89–2.26 Å
   Co: 6 O at 2.04–2.25 Å
   O: 1 to 3 Li at 1.84–2.07 Å, 2 to 3 Mn at 1.89–2.26 Å, 0 to 1 Co at 2.04–2.25 Å
c) P-1, 218.6 Å³ per formula unit, energy above the lowest 3 meV/atom; a = 4.947 Å, b = 4.947 Å, c = 9.948 Å, α = 82.4 °, β = 84.1 °, γ = 65.1 °
   Li: 4 to 5 O at 2.01–2.13 Å
   Mn: 6 O at 1.91–2.26 Å, 0 to 2 Mn at 2.78 Å
   Co: 6 O at 1.92–1.99 Å
   O: 2 to 3 Mn at 1.91–2.26 Å, 2 to 3 Li at 2.01–2.13 Å, 0 to 1 Co at 1.92–1.99 Å